# Crystal structures (computed, ±0.7 kcal/mol per atom)

### Ta2O
Space group P1 (No. 1), 12 atoms in the conventional cell
Cell: a = 5.894 Å, b = 6.030 Å, c = 6.151 Å, α = 111.20 °, β = 110.71 °, γ = 105.06 °
Ta ×1 at 0.5050 0.5781 0.4666
Ta ×1 at 0.9448 0.0041 0.4719
Ta ×1 at 0.5148 0.0317 0.9758
Ta ×1 at 0.9626 0.5277 0.9848
Ta ×1 at 0.4931 0.0597 0.5042
Ta ×1 at 0.9787 0.4864 0.4354
Ta ×1 at 0.4529 0.4809 0.9756
Ta ×1 at 0.0171 0.0958 0.9905
O ×1 at 0.2483 0.8949 0.0937
O ×1 at 0.7733 0.8059 0.0460
O ×1 at 0.9110 0.7759 0.6528
O ×1 at 0.1984 0.2589 0.4027
Volume 42.7 Å³ per formula unit, formation energy -84 kcal/mol

### CaNi3La4WO12
Space group P1 (No. 1), 21 atoms in the conventional cell
Cell: a = 5.673 Å, b = 5.803 Å, c = 9.248 Å, α = 78.25 °, β = 88.08 °, γ = 85.27 °
Ca ×1 at 0.4818 0.1605 0.4407
La ×1 at 0.5941 0.0307 0.7916
La ×1 at 0.9367 0.5065 0.2832
La ×1 at 0.4036 0.9140 0.1934
La ×1 at 0.0377 0.4736 0.7426
Ni ×1 at 0.9863 0.9595 0.0051
Ni ×1 at 0.5073 0.5616 0.5166
Ni ×1 at 0.9808 0.9186 0.4727
W ×1 at 0.4994 0.4708 0.0022
O ×1 at 0.9093 0.8584 0.6793
O ×1 at 0.5739 0.3263 0.2024
O ×1 at 0.3488 0.3024 0.6300
O ×1 at 0.6991 0.7452 0.0375
O ×1 at 0.2165 0.6757 0.4164
O ×1 at 0.7802 0.2655 0.9336
O ×1 at 0.1364 0.1466 0.3304
O ×1 at 0.4363 0.6429 0.8158
O ×1 at 0.6779 0.8102 0.4006
O ×1 at 0.3045 0.2080 0.9717
O ×1 at 0.7835 0.3603 0.5559
O ×1 at 0.2058 0.6625 0.0781
Volume 297.0 Å³ per formula unit, formation energy -1227 kcal/mol

### Ag2IOF
Space group P2_1 (No. 4), 10 atoms in the conventional cell
Cell: a = 3.899 Å, b = 10.364 Å, c = 4.568 Å, β = 92.30 °
Ag ×2 at 0.2402 0.9240 0.3933
Ag ×2 at 0.2524 0.6467 0.1474
I ×2 at 0.2505 0.2688 0.2716
O ×2 at 0.2344 0.1309 0.5710
F ×2 at 0.2740 0.4445 0.9119
Volume 92.2 Å³ per formula unit, formation energy -54 kcal/mol

### Na2SnS
Space group P-1 (No. 2), 16 atoms in the conventional cell
Cell: a = 7.383 Å, b = 7.553 Å, c = 8.261 Å, α = 78.57 °, β = 85.67 °, γ = 86.76 °
Na ×2 at 0.1547 0.0471 0.8314
Na ×2 at 0.7035 0.5050 0.6084
Na ×2 at 0.8845 0.4796 0.1710
Na ×2 at 0.3359 0.9540 0.2603
Sn ×2 at 0.5029 0.3068 0.0120
Sn ×2 at 0.9927 0.8273 0.5453
S ×2 at 0.8412 0.2724 0.9274
S ×2 at 0.6035 0.6833 0.2771
Volume 112.5 Å³ per formula unit, formation energy -67 kcal/mol